## Crystal structures (computed, from a machine-learned potential, ±0.04 eV/atom)

### LaTiTeO6
Space group P312 (No. 149), 9 atoms in the conventional cell
Cell: a = 5.271 Å, c = 5.102 Å
La ×1 at 0.3333 0.6667 0.5000; neighbours 6 O at 2.46 Å
Ti ×1 at 0.6667 0.3333 0.0000; neighbours 6 O at 2.05 Å
Te ×1 at 0.0000 0.0000 0.0000; neighbours 6 O at 1.92 Å
O ×6 at 0.9702 0.2849 0.7889; neighbours 1 Te at 1.92 Å, 1 Ti at 2.05 Å, 1 La at 2.46 Å
Volume 122.8 Å³ per formula unit, formation energy -2.562 eV/atom

### LaV3TeO15
Space group R3c (No. 161), 120 atoms in the conventional cell
Cell: a = 9.073 Å, c = 24.692 Å
La ×6 at 0.3333 0.6667 0.9049; neighbours 9 O at 2.41–2.88 Å
V ×18 at 0.5981 0.0349 0.6929; neighbours 4 O at 1.64–1.81 Å
Te ×6 at 0.0000 0.0000 0.9564; neighbours 6 O at 1.90 Å
O ×18 at 0.5422 0.1359 0.7458; neighbours 1 V at 1.81 Å, 1 Te at 1.91 Å
O ×18 at 0.4554 0.5951 0.6682; neighbours 1 V at 1.78 Å, 1 Te at 1.90 Å
O ×18 at 0.7295 0.9734 0.7161; neighbours 1 V at 1.65 Å, 1 La at 2.41 Å
O ×18 at 0.3634 0.4990 0.9759; neighbours 1 V at 1.64 Å, 1 La at 2.42 Å
O ×18 at 0.2434 0.6708 0.7931; neighbours 2 O at 1.45 Å, 1 La at 2.88 Å
Volume 293.4 Å³ per formula unit, formation energy -1.811 eV/atom

### La2Th5O13
Space group R3m (No. 160), 60 atoms in the conventional cell
Cell: a = 3.943 Å, c = 68.424 Å
La ×3 at 0.3333 0.6667 0.6686; neighbours 5 O at 2.23–2.45 Å
La ×3 at 0.3333 0.6667 0.9496; neighbours 7 O at 2.40–2.65 Å
Th ×3 at 0.6667 0.3333 0.9037; neighbours 8 O at 2.38–2.46 Å
Th ×3 at 0.0000 0.0000 0.8568; neighbours 8 O at 2.36–2.46 Å
Th ×3 at 0.3333 0.6667 0.8099; neighbours 8 O at 2.36–2.46 Å
Th ×3 at 0.6667 0.3333 0.7629; neighbours 8 O at 2.37–2.44 Å
Th ×3 at 0.0000 0.0000 0.7161; neighbours 8 O at 2.34–2.67 Å
O ×3 at 0.0000 0.0000 0.9694; neighbours 4 La at 2.23–2.65 Å
O ×3 at 0.6667 0.3333 0.9386; neighbours 1 Th at 2.38 Å, 3 La at 2.40 Å
O ×3 at 0.3333 0.6667 0.9144; neighbours 3 Th at 2.39 Å, 1 La at 2.41 Å
O ×3 at 0.6667 0.3333 0.8678; neighbours 4 Th at 2.40–2.46 Å
O ×3 at 0.0000 0.0000 0.8913; neighbours 4 Th at 2.36–2.43 Å
O ×3 at 0.0000 0.0000 0.8209; neighbours 4 Th at 2.40–2.46 Å
O ×3 at 0.3333 0.6667 0.8444; neighbours 4 Th at 2.36–2.43 Å
O ×3 at 0.6667 0.3333 0.7975; neighbours 4 Th at 2.37–2.43 Å
O ×3 at 0.3333 0.6667 0.7739; neighbours 4 Th at 2.40–2.46 Å
O ×3 at 0.0000 0.0000 0.7504; neighbours 4 Th at 2.34–2.43 Å
O ×3 at 0.3333 0.6667 0.7045; neighbours 3 Th at 2.41 Å, 1 La at 2.45 Å
O ×3 at 0.0000 0.0000 0.6771; neighbours 3 La at 2.35 Å, 1 Th at 2.67 Å
O ×3 at 0.6667 0.3333 0.7273; neighbours 4 Th at 2.40–2.44 Å
Volume 307.1 Å³ per formula unit, formation energy -4.089 eV/atom
Same arrangement of atoms: Y2Th5O13, Ce5Dy2O13, Ce5Gd2O13, Ce5Y2O13

* * *

## Crystal structures (±0.03 eV per atom)

LaTiO3
Space group Pnma (No. 62), 20 atoms in the conventional cell
Cell: a = 5.617 Å, b = 7.868 Å, c = 5.617 Å
La ×4 at 0.5558 0.7500 0.9912; neighbours 10 O at 2.41–3.25 Å
Ti ×4 at 0.0000 0.5000 0.0000; neighbours 6 O at 2.02–2.07 Å
O ×8 at 0.2014 0.4570 0.2918; neighbours 2 Ti at 2.02–2.07 Å, 3 La at 2.45–2.73 Å
O ×4 at 0.0066 0.2500 0.9154; neighbours 2 Ti at 2.02 Å, 4 La at 2.41–3.25 Å
Volume 62.1 Å³ per formula unit, formation energy -17.64 eV per formula unit

La5Ti5O17
Space group Pmn2_1 (No. 31), 54 atoms in the conventional cell
Cell: a = 3.941 Å, b = 5.496 Å, c = 30.935 Å
La ×2 at 0.0000 0.7435 0.1137; neighbours 12 O at 2.43–3.11 Å
La ×2 at 0.0000 0.2516 0.2053; neighbours 12 O at 2.52–2.99 Å
La ×2 at 0.0000 0.7589 0.2968; neighbours 12 O at 2.43–3.11 Å
La ×2 at 0.0000 0.1655 0.4161; neighbours 10 O at 2.42–3.39 Å
La ×2 at 0.5000 0.6641 0.4943; neighbours 10 O at 2.42–3.39 Å
Ti ×2 at 0.5000 0.7973 0.0266; neighbours 6 O at 1.79–2.22 Å
Ti ×2 at 0.5000 0.2583 0.1129; neighbours 6 O at 1.82–2.13 Å
Ti ×2 at 0.5000 0.7515 0.2053; neighbours 6 O at 1.94–1.98 Å
Ti ×2 at 0.5000 0.2444 0.2977; neighbours 6 O at 1.82–2.13 Å
Ti ×2 at 0.5000 0.7050 0.3840; neighbours 6 O at 1.79–2.22 Å
O ×2 at 0.0000 0.7605 0.0335; neighbours 2 Ti at 1.99 Å, 3 La at 2.48–3.39 Å
O ×2 at 0.5000 0.4627 0.0666; neighbours 2 Ti at 1.82–2.22 Å, 4 La at 2.90–3.06 Å
O ×2 at 0.5000 0.9429 0.0846; neighbours 2 Ti at 1.94–1.96 Å, 2 La at 2.43 Å
O ×2 at 0.0000 0.2430 0.1211; neighbours 2 Ti at 1.99 Å, 3 La at 2.60–2.76 Å
O ×2 at 0.5000 0.5403 0.1536; neighbours 2 Ti at 1.98–2.00 Å, 4 La at 2.58–2.99 Å
O ×2 at 0.5000 0.0446 0.1703; neighbours 2 Ti at 1.94–2.13 Å, 4 La at 2.52–3.11 Å
O ×2 at 0.0000 0.7515 0.2053; neighbours 2 Ti at 1.97 Å, 4 La at 2.75–2.84 Å
O ×2 at 0.5000 0.4585 0.2404; neighbours 2 Ti at 1.94–2.13 Å, 4 La at 2.52–3.11 Å
O ×2 at 0.5000 0.9626 0.2570; neighbours 2 Ti at 1.98–2.00 Å, 4 La at 2.58–2.99 Å
O ×2 at 0.0000 0.2598 0.2895; neighbours 2 Ti at 1.99 Å, 3 La at 2.61–2.76 Å
O ×2 at 0.5000 0.5781 0.9804; neighbours 1 Ti at 1.87 Å, 3 La at 2.42–2.44 Å
O ×2 at 0.5000 0.0637 0.9935; neighbours 1 Ti at 1.79 Å, 3 La at 2.47–2.71 Å
O ×2 at 0.0000 0.5615 0.9171; neighbours 1 Ti at 1.79 Å, 3 La at 2.48–2.69 Å
O ×2 at 0.0000 0.0763 0.9302; neighbours 1 Ti at 1.87 Å, 3 La at 2.42–2.44 Å
O ×2 at 0.5000 0.2583 0.8771; neighbours 2 Ti at 1.99 Å, 3 La at 2.48–3.39 Å
O ×2 at 0.0000 0.9596 0.8441; neighbours 2 Ti at 1.82–2.22 Å, 4 La at 2.90–3.05 Å
O ×2 at 0.0000 0.4400 0.8260; neighbours 2 Ti at 1.94–1.96 Å, 2 La at 2.43 Å
Volume 335.1 Å³ per formula unit, formation energy -97.59 eV per formula unit